# Reaction energies between solids at 0 K (calculated, machine-learned potential)

BaCl2 + CdI2 → BaI2 + CdCl2
Formation energies (kJ/mol): BaCl2 -865.1; CdI2 -205.5; BaI2 -610.2; CdCl2 -394.3.
ΔE = 1×(-610.2) + 1×(-394.3) − 1×(-865.1) − 1×(-205.5) ≈ 66 ± 4 kJ/mol

Ag2S + ZnI2 → 2 AgI + ZnS
Formation energies (kJ/mol): Ag2S -29.8; ZnI2 -217.1; AgI -62.3; ZnS -201.9.
ΔE = 2×(-62.3) + 1×(-201.9) − 1×(-29.8) − 1×(-217.1) ≈ -80 ± 13 kJ/mol

CaF2 + SrO → CaO + SrF2
Formation energies (kJ/mol): CaF2 -1233; SrO -593; CaO -635; SrF2 -1232.
ΔE = 1×(-635) + 1×(-1232) − 1×(-1233) − 1×(-593) = -41 ± 8 kJ/mol

3 Na2O + 2 NdI3 → 6 NaI + Nd2O3
Formation energies (kJ/mol): Na2O -414.0; NdI3 -593.9; NaI -289.9; Nd2O3 -1806.6.
ΔE = 6×(-289.9) + 1×(-1806.6) − 3×(-414.0) − 2×(-593.9) ≈ -1116 ± 30 kJ/mol

CaS + SrO → CaO + SrS
Formation energies (kJ/mol): CaS -475.2115; SrO -593.1667; CaO -635.2691; SrS -479.6073.
ΔE = 1×(-635.2691) + 1×(-479.6073) − 1×(-475.2115) − 1×(-593.1667) ≈ -46 ± 9 kJ/mol

CaI2 + CdCl2 → CaCl2 + CdI2
Formation energies (kJ/mol): CaI2 -537.3; CdCl2 -394.3; CaCl2 -800.9; CdI2 -205.5.
ΔE = 1×(-800.9) + 1×(-205.5) − 1×(-537.3) − 1×(-394.3) ≈ -75 ± 4 kJ/mol

2 LiF + SrO → Li2O + SrF2
Formation energies (kJ/mol): LiF -620; SrO -593; Li2O -601; SrF2 -1232.
ΔE = 1×(-601) + 1×(-1232) − 2×(-620) − 1×(-593) = 0 ± 10 kJ/mol

2 NdN + Lu2S3 → Nd2S3 + 2 LuN
Formation energies (kJ/mol): NdN -305; Lu2S3 -1128; Nd2S3 -1168; LuN -387.
ΔE = 1×(-1168) + 2×(-387) − 2×(-305) − 1×(-1128) = -204 ± 30 kJ/mol

3 CdCl2 + 2 NdI3 → 3 CdI2 + 2 NdCl3
Formation energies (kJ/mol): CdCl2 -394.3; NdI3 -593.9; CdI2 -205.5; NdCl3 -1037.6.
ΔE = 3×(-205.5) + 2×(-1037.6) − 3×(-394.3) − 2×(-593.9) ≈ -321 ± 12 kJ/mol

3 CaCl2 + 2 NdBr3 → 3 CaBr2 + 2 NdCl3
Formation energies (kJ/mol): CaCl2 -801; NdBr3 -842; CaBr2 -672; NdCl3 -1038.
ΔE = 3×(-672) + 2×(-1038) − 3×(-801) − 2×(-842) = -5 ± 12 kJ/mol


BeF2 + SrBr2 ⟶ BeBr2 + SrF2
Formation energies (eV): BeF2 −10.73; SrBr2 −7.36; BeBr2 −3.67; SrF2 −12.77.
ΔE = 1×(−3.67) + 1×(−12.77) − 1×(−10.73) − 1×(−7.36) = 1.65 ± 0.04 eV

2 AlBr3 + Gd2Se3 ⟶ Al2Se3 + 2 GdBr3
Formation energies (eV): AlBr3 −5.154; Gd2Se3 −10.823; Al2Se3 −5.270; GdBr3 −8.402.
ΔE = 1×(−5.270) + 2×(−8.402) − 2×(−5.154) − 1×(−10.823) ≈ −0.94 ± 0.4 eV

6 BeS + Zr3N4 ⟶ 2 Be3N2 + 3 ZrS2
Formation energies (eV): BeS −2.671; Zr3N4 −11.784; Be3N2 −6.229; ZrS2 −5.228.
ΔE = 2×(−6.229) + 3×(−5.228) − 6×(−2.671) − 1×(−11.784) ≈ −0.33 ± 0.6 eV

4 YN + 3 ZrSe2 ⟶ 2 Y2Se3 + Zr3N4
Formation energies (eV): YN −3.855; ZrSe2 −4.563; Y2Se3 −10.983; Zr3N4 −11.784.
ΔE = 2×(−10.983) + 1×(−11.784) − 4×(−3.855) − 3×(−4.563) ≈ −4.64 ± 0.6 eV


3 CaTe + 2 ScBr3 = 3 CaBr2 + Sc2Te3   -187 ± 40 kJ/mol
4 AlBr3 + 3 ZrSe2 = 2 Al2Se3 + 3 ZrBr4   202 ± 70 kJ/mol
6 CsCl + Ga2Te3 = 3 Cs2Te + 2 GaCl3   753 ± 50 kJ/mol
K2Se + BeI2 = 2 KI + BeSe   -280 ± 17 kJ/mol


3 MgO + 2 GdBr3 -> 3 MgBr2 + Gd2O3   14 ± 5 kcal/mol
3 ZnF2 + Lu2Te3 -> 3 ZnTe + 2 LuF3   −153 ± 10 kcal/mol
2 CaBr2 + ZrCl4 -> 2 CaCl2 + ZrBr4   8 ± 1.8 kcal/mol
3 BeSe + Al2Te3 -> 3 BeTe + Al2Se3   12 ± 8 kcal/mol
3 ZnBr2 + 2 LuI3 -> 3 ZnI2 + 2 LuBr3   −27 ± 3 kcal/mol
MgO + SrSe -> MgSe + SrO   42 ± 3 kcal/mol
3 CdS + Al2Se3 -> 3 CdSe + Al2S3   −24 ± 8 kcal/mol
Rb2O + Cs2Te -> Rb2Te + Cs2O   0 ± 4 kcal/mol
La2S3 + 2 NdCl3 -> 2 LaCl3 + Nd2S3   −10 ± 7 kcal/mol
AlF3 + LuN -> AlN + LuF3   −23 ± 5 kcal/mol